## Crystal structures of ZnCo4S8 (computed, ±2 kcal/mol)

A) Cm, 220.9 Å³ per formula unit, relative energy 0.0 kcal/mol; a = 11.617 Å, b = 6.407 Å, c = 7.003 Å, β = 122.0 °
   Zn: 4 S at 2.24–2.39 Å
   Co: 6 S at 2.18–2.32 Å
   S: 0 to 1 Zn at 2.24–2.39 Å, 3 Co at 2.18–2.32 Å
B) R-3m, 209.3 Å³ per formula unit, relative energy 8.9 kcal/mol; a = 6.742 Å, c = 15.948 Å
   Zn: 6 S at 2.46 Å
   Co: 6 S at 2.25–2.27 Å
   S: 3 Co at 2.25–2.27 Å, 0 to 1 Zn at 2.46 Å

* * *

## Crystal structures of ZnCoF5 (±7 meV/atom)

1) P-1, 84.5 Å³ per formula unit, energy above the lowest 0 meV/atom; a = 5.126 Å, b = 5.277 Å, c = 7.192 Å, α = 109.6 °, β = 96.5 °, γ = 108.1 °
   Zn (0.967, 0.739, 0.766): 6 F at 1.96–2.21 Å
   Co (0.500, 0.000, 0.500): 6 F at 1.82–1.99 Å
   Co (0.500, 0.500, 0.000): 6 F at 1.83–1.97 Å
   F (0.389, 0.632, 0.258): 2 Co at 1.97–1.99 Å, 1 Zn at 2.16 Å
   F (0.774, 0.412, 0.121): 1 Co at 1.83 Å, 1 Zn at 1.97 Å
   F (0.316, 0.140, 0.352): 1 Co at 1.82 Å, 1 Zn at 1.97 Å
   F (0.842, 0.211, 0.448): 1 Co at 1.92 Å, 1 Zn at 1.96 Å
   F (0.787, 0.854, 0.034): 1 Co at 1.91 Å, 2 Zn at 2.03–2.21 Å
2) P2_1/c, 85.0 Å³ per formula unit, energy above the lowest 6 meV/atom; a = 5.160 Å, b = 9.691 Å, c = 7.324 Å, β = 111.9 °
   Zn (0.515, 0.997, 0.723): 5 F at 1.90–2.10 Å
   Co (0.957, 0.755, 0.584): 6 F at 1.83–2.01 Å
   F (0.638, 0.888, 0.538): 2 Zn at 2.00–2.10 Å, 1 Co at 2.01 Å
   F (0.719, 0.615, 0.462): 1 Co at 1.83 Å, 1 Zn at 2.00 Å
   F (0.832, 0.410, 0.804): 1 Co at 1.85 Å, 1 Zn at 1.92 Å
   F (0.706, 0.156, 0.862): 1 Co at 1.90 Å, 1 Zn at 1.90 Å
   F (0.941, 0.691, 0.827): 2 Co at 1.92 Å
3) C2/c, 84.0 Å³ per formula unit, energy above the lowest 1 meV/atom; a = 8.406 Å, b = 6.076 Å, c = 7.339 Å, β = 116.4 °
   Zn (0.000, 0.531, 0.750): 5 F at 1.97–2.13 Å
   Co (0.500, 0.500, 0.000): 6 F at 1.83–1.97 Å
   F (0.500, 0.619, 0.250): 2 Co at 1.97 Å, 1 Zn at 2.13 Å
   F (0.761, 0.956, 0.365): 1 Co at 1.83 Å, 1 Zn at 1.97 Å
   F (0.470, 0.195, 0.040): 1 Co at 1.91 Å, 1 Zn at 1.99 Å

* * *

## Crystal structures of ZnCoFe4O8 (±9 kJ/mol)

A) F-43m, 147.9 Å³ per formula unit, energy above the lowest 0.0 kJ/mol; a = 8.395 Å
   Zn (0.750, 0.750, 0.250): 4 O at 1.97 Å
   Fe (0.625, 0.125, 0.125): 6 O at 2.01 Å
   Co (0.000, 0.000, 0.000): 4 O at 1.97 Å
   O (0.385, 0.385, 0.385): 1 Zn at 1.97 Å, 3 Fe at 2.01 Å
   O (0.865, 0.365, 0.365): 1 Co at 1.97 Å, 3 Fe at 2.02 Å
B) R3m, 147.3 Å³ per formula unit, energy above the lowest 43.9 kJ/mol; a = 5.926 Å, c = 14.534 Å
   Zn (0.000, 0.000, 0.001): 6 O at 2.07–2.10 Å
   Fe (0.333, 0.667, 0.289): 4 O at 1.90–1.93 Å
   Fe (0.329, 0.164, 0.166): 6 O at 1.97–2.07 Å
   Co (0.333, 0.667, 0.044): 4 O at 1.95–1.97 Å
   O (0.987, 0.493, 0.244): 3 Fe at 1.90–2.04 Å, 1 Zn at 2.10 Å
   O (0.667, 0.333, 0.088): 4 Fe at 1.93–2.07 Å
   O (0.689, 0.844, 0.091): 1 Co at 1.95 Å, 2 Fe at 1.97 Å, 1 Zn at 2.07 Å
   O (0.000, 0.000, 0.242): 1 Co at 1.97 Å, 3 Fe at 2.02 Å

* * *

## Crystal structures of ZnCoGe2O6 (±1.5 kcal/mol)

1) P2_1/c, 114.1 Å³ per formula unit, energy above the lowest 1.1 kcal/mol
   Zn: 5 O at 1.97–2.33 Å
   Co: 6 O at 2.05–2.18 Å
   Ge: 4 O at 1.71–1.78 Å
   O: 1 to 2 Ge at 1.71–1.78 Å, 0 to 1 Zn at 1.97–2.33 Å, 0 to 2 Co at 2.05–2.18 Å
2) C2/c, 109.9 Å³ per formula unit, energy above the lowest 0.0 kcal/mol
   Zn: 6 O at 1.99–2.30 Å
   Co: 6 O at 2.07–2.15 Å
   Ge: 4 O at 1.71–1.79 Å
   O: 1 to 2 Ge at 1.71–1.79 Å, 1 Zn at 1.99–2.30 Å, 0 to 2 Co at 2.07–2.15 Å